NdR2Fe10 in Immm (No. 71): R = Cr, Mo and W (computed, ±5 kJ/mol per atom)

| compound | a (Å) | b (Å) | c (Å) | volume per formula unit (Å³) | shortest distance from R (Å) | formation energy from the elements (kJ/mol) |
| --- | --- | --- | --- | --- | --- | --- |
| NdCr2Fe10 | 4.714 | 8.475 | 8.506 | 169.9 | 2.22 | 105 |
| NdMo2Fe10 | 4.776 | 8.600 | 8.629 | 177.2 | 2.42 | 65 |
| NdW2Fe10 | 4.752 | 8.599 | 8.684 | 177.4 | 2.49 | 88 |

* * *

NdQ4Al8 in I4/mmm (No. 139): Q = Cr, Mn, Fe and Cu

compound  a (Å)  c (Å)  volume per formula unit (Å³)  shortest distance from Q (Å)  formation energy (kJ/mol)
NdCr4Al8  8.996  5.077  205.4                         2.54                          -272
NdMn4Al8  8.892  5.202  205.7                         2.58                          -426
NdFe4Al8  8.770  5.030  193.5                         2.52                          -477
NdCu4Al8  8.805  5.141  199.3                         2.56                          -416

* * *

NdG3S6 in P2_1/m (No. 11): G = Ho, Er, Tm and Lu (±0.03 eV/atom)

compound,a (Å),b (Å),c (Å),β (°),volume per formula unit (Å³),formation energy (eV/atom)
NdHo3S6,10.928,3.952,11.235,108.5,230.1,-2.413
NdEr3S6,10.903,3.940,11.205,108.5,228.2,-2.422
NdTm3S6,10.880,3.926,11.173,108.6,226.2,-2.400
NdLu3S6,10.845,3.892,11.101,108.9,221.6,-2.389

* * *

NdFe4T12 in Im-3 (No. 204): T = P, As and Sb (±5 kJ/mol per atom)

NdFe4P12: a 7.775 Å; volume per formula unit 235.0 Å³; T–Fe distance 2.24 Å; formation energy from the elements -1004 kJ/mol. NdFe4As12: a 8.265 Å; volume per formula unit 282.3 Å³; T–Fe distance 2.35 Å; formation energy from the elements -690 kJ/mol. NdFe4Sb12: a 9.075 Å; volume per formula unit 373.7 Å³; T–Fe distance 2.53 Å; formation energy from the elements -401 kJ/mol.

* * *

NdNi2X2 in I4/mmm (No. 139): X = P, As and Sb (±0.05 eV/atom)

compound  a (Å)  c (Å)   X–Ni distance (Å)  energy of formation (eV/atom)
NdNi2P2   3.929  9.409   2.29               -1.089
NdNi2As2  4.061  9.878   2.35               -0.935
NdNi2Sb2  4.308  10.574  2.48               -0.725

* * *

NdNi2L2 in I4/mmm (No. 139): L = Si, Ge and Sn

- NdNi2Si2: a 4.016 Å, c 9.608 Å, L–Ni distance 2.32 Å, formation energy from the elements -0.829 eV/atom
- NdNi2Ge2: a 4.088 Å, c 9.854 Å, L–Ni distance 2.36 Å, formation energy from the elements -0.781 eV/atom
- NdNi2Sn2: a 4.353 Å, c 10.443 Å, L–Ni distance 2.49 Å, formation energy from the elements -0.601 eV/atom